## Crystal structure (calculated, ±3 kJ/mol per atom)

### Na3AlZrSi2SO12
Space group Cc (No. 9), 80 atoms in the conventional cell
Cell: a = 15.360 Å, b = 8.837 Å, c = 8.815 Å, β = 124.26 °
Na ×4 at 0.8067 0.0581 0.7232; neighbours 7 O at 2.28–2.75 Å
Na ×4 at 0.1733 0.0768 0.7399; neighbours 8 O at 2.28–2.86 Å
Na ×4 at 0.2297 0.2588 0.4811; neighbours 6 O at 2.25–2.80 Å
Zr ×4 at 0.8997 0.7573 0.9387; neighbours 6 O at 1.94–2.21 Å
Al ×4 at 0.1036 0.2575 0.0582; neighbours 6 O at 1.83–2.34 Å
Si ×4 at 0.1469 0.4077 0.7645; neighbours 4 O at 1.61–1.66 Å
Si ×4 at 0.0101 0.9575 0.7534; neighbours 4 O at 1.61–1.63 Å
S ×4 at 0.8561 0.3919 0.7553; neighbours 4 O at 1.45–1.47 Å
O ×4 at 0.1604 0.3618 0.9537; neighbours 1 Si at 1.61 Å, 1 Al at 1.83 Å, 1 Na at 2.28 Å
O ×4 at 0.0817 0.0730 0.9236; neighbours 1 Si at 1.63 Å, 1 Al at 1.93 Å, 2 Na at 2.66–2.68 Å
O ×4 at 0.9614 0.3430 0.9005; neighbours 1 S at 1.45 Å, 1 Al at 1.96 Å
O ×4 at 0.8354 0.6354 0.0736; neighbours 1 S at 1.47 Å, 1 Zr at 2.21 Å, 1 Na at 2.62 Å
O ×4 at 0.9223 0.9457 0.0729; neighbours 1 Si at 1.63 Å, 1 Zr at 1.96 Å, 2 Na at 2.73 Å
O ×4 at 0.0372 0.6659 0.0988; neighbours 1 Si at 1.62 Å, 1 Zr at 1.94 Å, 1 Na at 2.86 Å
O ×4 at 0.7788 0.6885 0.2729; neighbours 1 S at 1.47 Å, 1 Al at 2.34 Å, 3 Na at 2.37–2.77 Å
O ×4 at 0.0855 0.1399 0.2168; neighbours 1 Si at 1.61 Å, 1 Al at 1.88 Å, 2 Na at 2.28–2.37 Å
O ×4 at 0.1532 0.4136 0.2367; neighbours 1 Si at 1.61 Å, 1 Al at 1.90 Å, 2 Na at 2.25–2.44 Å
O ×4 at 0.2385 0.3200 0.7528; neighbours 1 Si at 1.66 Å, 1 Zr at 2.13 Å, 3 Na at 2.35–2.43 Å
O ×4 at 0.9303 0.8504 0.7711; neighbours 1 Si at 1.62 Å, 1 Zr at 1.96 Å, 2 Na at 2.50–2.80 Å
O ×4 at 0.8394 0.5554 0.7622; neighbours 1 S at 1.47 Å, 1 Zr at 2.20 Å, 2 Na at 2.45–2.74 Å
Volume 247.2 Å³ per formula unit, formation energy -5304 kJ/mol